# Crystal structures (computed, ±0.05 eV/atom)

RbLaSe2
Space group R-3m (No. 166), 12 atoms in the conventional cell
Cell: a = 4.416 Å, c = 23.580 Å
Rb ×3; neighbours 6 Se at 3.44 Å
La ×3; neighbours 6 Se at 3.02 Å
Se ×6; neighbours 3 La at 3.02 Å, 3 Rb at 3.44 Å
Volume 132.7 Å³ per formula unit, formation energy -2.051 eV/atom
Same arrangement of atoms: KNdO2, LiCoF2, RbDyS2

LaWRe2
Space group F-43m (No. 216), 16 atoms in the conventional cell
Cell: a = 6.569 Å
La ×4; neighbours 10 Re at 2.84–3.28 Å, 4 W at 2.84 Å, 12 La at 4.65 Å
Re ×4; neighbours 4 W at 2.84 Å, 4 Re at 2.84 Å, 6 La at 3.28 Å
Re ×4; neighbours 4 Re at 2.84 Å, 4 La at 2.84 Å, 6 W at 3.28 Å
W ×4; neighbours 4 La at 2.84 Å, 10 Re at 2.84–3.28 Å
Volume 70.9 Å³ per formula unit, formation energy 0.737 eV/atom
Same arrangement of atoms: LaAgCd2, KTc2Fe

LaRh3
Space group P6_3/mmc (No. 194), 24 atoms in the conventional cell
Cell: a = 5.304 Å, c = 17.562 Å
La ×4; neighbours 12 Rh at 3.05–3.36 Å, 4 La at 3.40–3.65 Å
La ×2; neighbours 18 Rh at 3.06–3.41 Å, 2 La at 3.65 Å
Rh ×12; neighbours 7 Rh at 2.63–2.72 Å, 5 La at 3.05–3.41 Å
Rh ×2; neighbours 9 Rh at 2.63–3.06 Å, 3 La at 3.06 Å
Rh ×2; neighbours 9 Rh at 2.63–3.06 Å, 3 La at 3.06 Å
Rh ×2; neighbours 6 Rh at 2.72 Å, 6 La at 3.15 Å
Volume 71.3 Å³ per formula unit, formation energy -0.470 eV/atom
Same arrangement of atoms: SmRh3, YRh3, GdRh3, NdRh3

La2Rh7
Space group R-3m (No. 166), 54 atoms in the conventional cell
Cell: a = 5.288 Å, c = 39.254 Å
La ×6; neighbours 18 Rh at 3.06–3.50 Å, 2 La at 3.79–3.98 Å
La ×6; neighbours 12 Rh at 3.03–3.38 Å, 4 La at 3.41–3.79 Å
Rh ×3; neighbours 6 Rh at 2.72 Å, 6 La at 3.15 Å
Rh ×6; neighbours 9 Rh at 2.62–3.05 Å, 3 La at 3.06 Å
Rh ×6; neighbours 9 Rh at 2.62–3.05 Å, 3 La at 3.06 Å
Rh ×9; neighbours 8 Rh at 2.64 Å, 4 La at 3.31 Å
Rh ×18; neighbours 7 Rh at 2.62–2.72 Å, 5 La at 3.03–3.50 Å
Volume 158.4 Å³ per formula unit, formation energy -0.399 eV/atom
Same arrangement of atoms: Tb2Ni7, Nd2Co7, Lu2Co7, Er2Ni7

La5Rh4
Space group Pnma (No. 62), 36 atoms in the conventional cell
Cell: a = 7.614 Å, b = 15.007 Å, c = 7.748 Å
La ×8; neighbours 6 Rh at 2.87–3.09 Å, 11 La at 3.54–5.13 Å
La ×8; neighbours 7 Rh at 2.98–3.42 Å, 11 La at 3.56–4.69 Å
La ×4; neighbours 6 Rh at 2.80–3.34 Å, 8 La at 3.54–3.62 Å
Rh ×8; neighbours 8 La at 2.87–3.42 Å, 1 Rh at 3.02 Å
Rh ×4; neighbours 1 Rh at 2.77 Å, 8 La at 2.92–3.34 Å
Rh ×4; neighbours 1 Rh at 2.77 Å, 8 La at 2.80–3.34 Å
Volume 221.3 Å³ per formula unit, formation energy -0.597 eV/atom

LaRh3
Space group Pm-3m (No. 221), 4 atoms in the conventional cell
Cell: a = 4.093 Å
La ×1; neighbours 12 Rh at 2.89 Å, 6 La at 4.09 Å
Rh ×3; neighbours 8 Rh at 2.89 Å, 4 La at 2.89 Å
Volume 68.6 Å³ per formula unit, formation energy -0.264 eV/atom
Same arrangement of atoms: UGa3, GdIn3, NpSn3, CePt3


# LaZ3 (I4/mmm), Z = Pr, Nd, Pm, Gd, Tb and Er

| compound | a (Å) | c (Å) | volume per formula unit (Å³) | energy of formation (eV/atom) |
| --- | --- | --- | --- | --- |
| LaPr3 | 5.162 | 10.296 | 137.2 | 0.027 |
| LaNd3 | 5.141 | 10.251 | 135.5 | 0.030 |
| LaPm3 | 5.129 | 10.202 | 134.2 | 0.037 |
| LaGd3 | 5.116 | 10.189 | 133.4 | 0.041 |
| LaTb3 | 5.078 | 10.088 | 130.1 | 0.046 |
| LaEr3 | 5.037 | 9.976 | 126.5 | 0.053 |


# La3Q (Pm-3m), Q = Al, In and Tl

| compound | a (Å) | volume per formula unit (Å³) | energy of formation (eV/atom) |
| --- | --- | --- | --- |
| La3Al | 4.974 | 123.0 | -0.189 |
| La3In | 5.038 | 127.9 | -0.352 |
| La3Tl | 5.023 | 126.7 | -0.321 |